Crystal structure (computed, ±0.7 kcal/mol per atom)

Li7Co5O12
Space group P1 (No. 1), 24 atoms in the conventional cell
Cell: a = 4.848 Å, b = 5.659 Å, c = 7.454 Å, α = 78.28 °, β = 77.48 °, γ = 73.30 °
Li ×1 at 0.5032 0.9939 0.0015
Li ×1 at 0.0001 0.4998 0.5029
Li ×1 at 0.0091 0.8255 0.1622
Li ×1 at 0.5002 0.3389 0.6740
Li ×1 at 0.5035 0.6629 0.3246
Li ×1 at 0.9837 0.1757 0.8365
Li ×1 at 0.5031 0.5029 0.9992
Co ×1 at 0.0041 0.6640 0.8369
Co ×1 at 0.9993 0.3339 0.1647
Co ×1 at 0.5008 0.1700 0.3283
Co ×1 at 0.0008 0.9994 0.4996
Co ×1 at 0.4991 0.8325 0.6692
O ×1 at 0.7604 0.9792 0.7401
O ×1 at 0.2503 0.4700 0.2542
O ×1 at 0.2421 0.8291 0.8968
O ×1 at 0.7588 0.3118 0.4058
O ×1 at 0.7770 0.6528 0.0768
O ×1 at 0.2630 0.1447 0.5689
O ×1 at 0.2426 0.0182 0.2596
O ×1 at 0.7535 0.5256 0.7490
O ×1 at 0.7379 0.8576 0.4281
O ×1 at 0.2168 0.3531 0.9224
O ×1 at 0.2429 0.6872 0.5936
O ×1 at 0.7478 0.1714 0.1051
Volume 189.1 Å³ per formula unit, formation energy −963 kcal/mol

---

Crystal structures (±0.03 eV per atom)

Li4CoO4
Space group Pc (No. 7), 72 atoms in the conventional cell
Cell: a = 8.343 Å, b = 5.143 Å, c = 16.473 Å, β = 97.87 °
Li ×2 at 0.1716 0.0920 0.3537; neighbours 4 O at 1.90–2.09 Å
Li ×2 at 0.1213 0.5788 0.0514; neighbours 4 O at 1.85–2.00 Å
Li ×2 at 0.2247 0.3942 0.2398; neighbours 4 O at 1.90–1.99 Å
Li ×2 at 0.3190 0.9303 0.5296; neighbours 4 O at 1.98–2.01 Å
Li ×2 at 0.3641 0.7832 0.2930; neighbours 4 O at 1.94–2.10 Å
Li ×2 at 0.3432 0.5496 0.4286; neighbours 4 O at 1.88–1.97 Å
Li ×2 at 0.6666 0.0945 0.0837; neighbours 4 O at 1.86–2.11 Å
Li ×2 at 0.4450 0.8857 0.7099; neighbours 4 O at 1.89–2.14 Å
Li ×2 at 0.7017 0.4278 0.9799; neighbours 4 O at 1.89–2.07 Å
Li ×2 at 0.6964 0.7875 0.2117; neighbours 5 O at 1.91–2.41 Å
Li ×2 at 0.6057 0.5374 0.3106; neighbours 4 O at 1.83–2.13 Å
Li ×2 at 0.8019 0.1096 0.3127; neighbours 3 O at 1.86–1.95 Å
Li ×2 at 0.8311 0.3481 0.1862; neighbours 4 O at 1.83–1.97 Å
Li ×2 at 0.9290 0.9560 0.9648; neighbours 4 O at 1.89–2.05 Å
Li ×2 at 0.0191 0.2538 0.7441; neighbours 6 O at 2.03–2.36 Å
Li ×2 at 0.8635 0.3218 0.5850; neighbours 4 O at 1.93–2.13 Å
Co ×2 at 0.0601 0.1005 0.1456; neighbours 4 O at 1.74–1.85 Å
Co ×2 at 0.4730 0.5814 0.1159; neighbours 4 O at 1.75–1.83 Å
Co ×2 at 0.5513 0.0636 0.4025; neighbours 4 O at 1.77–1.86 Å
Co ×2 at 0.9707 0.4306 0.8748; neighbours 4 O at 1.78–1.83 Å
O ×2 at 0.0388 0.4510 0.1521; neighbours 1 Co at 1.82 Å, 5 Li at 1.97–2.17 Å
O ×2 at 0.2064 0.9879 0.7327; neighbours 1 Co at 1.81 Å, 5 Li at 1.94–2.14 Å
O ×2 at 0.1600 0.4722 0.3432; neighbours 1 Co at 1.80 Å, 4 Li at 1.90–2.35 Å
O ×2 at 0.1021 0.9658 0.0538; neighbours 1 Co at 1.74 Å, 3 Li at 1.91–2.00 Å
O ×2 at 0.3249 0.5478 0.5414; neighbours 1 Co at 1.75 Å, 3 Li at 1.85–1.98 Å
O ×2 at 0.3584 0.0725 0.9117; neighbours 1 Co at 1.78 Å, 4 Li at 1.91–2.10 Å
O ×2 at 0.4349 0.4901 0.2186; neighbours 1 Co at 1.83 Å, 4 Li at 1.90–2.08 Å
O ×2 at 0.4873 0.9272 0.1165; neighbours 1 Co at 1.78 Å, 4 Li at 1.87–2.30 Å
O ×2 at 0.5418 0.4070 0.4045; neighbours 1 Co at 1.77 Å, 3 Li at 1.83–1.90 Å
O ×2 at 0.5898 0.0497 0.7999; neighbours 1 Co at 1.86 Å, 5 Li at 1.93–2.13 Å
O ×2 at 0.6765 0.4737 0.1022; neighbours 1 Co at 1.83 Å, 5 Li at 1.87–2.41 Å
O ×2 at 0.7103 0.0478 0.9770; neighbours 1 Co at 1.77 Å, 3 Li at 1.86–1.96 Å
O ×2 at 0.9239 0.4425 0.4692; neighbours 1 Co at 1.78 Å, 4 Li at 1.99–2.13 Å
O ×2 at 0.8643 0.0266 0.6691; neighbours 1 Co at 1.85 Å, 5 Li at 1.91–2.11 Å
O ×2 at 0.8178 0.5216 0.7885; neighbours 5 Li at 1.83–2.36 Å, 1 Co at 1.83 Å
O ×2 at 0.9754 0.0848 0.8632; neighbours 1 Co at 1.79 Å, 4 Li at 1.86–2.22 Å
Volume 87.5 Å³ per formula unit, formation energy -15.55 eV per formula unit

---

Li4CoO4
Space group P2_1 (No. 4), 72 atoms in the conventional cell
Cell: a = 8.168 Å, b = 5.555 Å, c = 15.718 Å, β = 95.26 °
Li ×2 at 0.6890 0.1608 0.1562; neighbours 4 O at 1.85–2.08 Å
Li ×2 at 0.5101 0.4257 0.7274; neighbours 5 O at 2.03–2.18 Å
Li ×2 at 0.4138 0.8688 0.9770; neighbours 4 O at 1.87–2.14 Å
Li ×2 at 0.4095 0.6510 0.4644; neighbours 4 O at 1.84–2.11 Å
Li ×2 at 0.3043 0.4949 0.2182; neighbours 6 O at 1.98–2.47 Å
Li ×2 at 0.2928 0.0252 0.7078; neighbours 5 O at 2.03–2.42 Å
Li ×2 at 0.3452 0.1790 0.1009; neighbours 4 O at 1.92–2.05 Å
Li ×2 at 0.3390 0.3259 0.5884; neighbours 4 O at 1.94–2.03 Å
Li ×2 at 0.1640 0.7779 0.5791; neighbours 4 O at 1.83–2.01 Å
Li ×2 at 0.1759 0.7168 0.0758; neighbours 4 O at 1.88–1.98 Å
Li ×2 at 0.1900 0.9298 0.2230; neighbours 4 O at 1.89–2.06 Å
Li ×2 at 0.1809 0.5515 0.7112; neighbours 4 O at 1.91–1.96 Å
Li ×2 at 0.1799 0.3717 0.9731; neighbours 4 O at 1.94–2.07 Å
Li ×2 at 0.1835 0.1143 0.4702; neighbours 4 O at 1.98–2.10 Å
Li ×2 at 0.9199 0.8230 0.6988; neighbours 4 O at 1.89–2.01 Å
Li ×2 at 0.9269 0.6622 0.1965; neighbours 4 O at 1.92–2.03 Å
Co ×2 at 0.4461 0.1907 0.8673; neighbours 4 O at 1.77–1.80 Å
Co ×2 at 0.4529 0.3081 0.3642; neighbours 4 O at 1.79–1.81 Å
Co ×2 at 0.0303 0.7129 0.8827; neighbours 4 O at 1.78–1.82 Å
Co ×2 at 0.0419 0.7723 0.3810; neighbours 4 O at 1.75–1.81 Å
O ×2 at 0.4815 0.8812 0.8488; neighbours 1 Co at 1.77 Å, 4 Li at 1.85–2.21 Å
O ×2 at 0.4940 0.6185 0.3423; neighbours 1 Co at 1.80 Å, 5 Li at 2.03–2.47 Å
O ×2 at 0.3915 0.2126 0.9752; neighbours 1 Co at 1.80 Å, 4 Li at 1.90–2.05 Å
O ×2 at 0.3951 0.2913 0.4715; neighbours 1 Co at 1.79 Å, 4 Li at 1.94–2.01 Å
O ×2 at 0.2940 0.3192 0.7901; neighbours 1 Co at 1.80 Å, 5 Li at 1.96–2.18 Å
O ×2 at 0.3026 0.1926 0.2849; neighbours 1 Co at 1.79 Å, 4 Li at 1.94–2.15 Å
O ×2 at 0.3610 0.6399 0.6482; neighbours 1 Co at 1.81 Å, 5 Li at 1.91–2.42 Å
O ×2 at 0.3653 0.8445 0.1496; neighbours 1 Co at 1.80 Å, 5 Li at 1.98–2.30 Å
O ×2 at 0.1495 0.3770 0.0981; neighbours 1 Co at 1.78 Å, 4 Li at 1.94–2.27 Å
O ×2 at 0.1494 0.1236 0.6011; neighbours 1 Co at 1.81 Å, 4 Li at 1.94–2.10 Å
O ×2 at 0.1160 0.8096 0.7858; neighbours 1 Co at 1.82 Å, 5 Li at 1.95–2.31 Å
O ×2 at 0.1128 0.6643 0.2832; neighbours 1 Co at 1.79 Å, 4 Li at 1.89–2.16 Å
O ×2 at 0.2093 0.7171 0.9577; neighbours 1 Co at 1.79 Å, 4 Li at 1.87–2.06 Å
O ×2 at 0.1961 0.7579 0.4657; neighbours 1 Co at 1.75 Å, 3 Li at 1.83–1.98 Å
O ×2 at 0.9886 0.3970 0.8779; neighbours 1 Co at 1.79 Å, 4 Li at 1.88–2.07 Å
O ×2 at 0.0013 0.0915 0.3753; neighbours 1 Co at 1.80 Å, 4 Li at 1.89–2.01 Å
Volume 88.8 Å³ per formula unit, formation energy -15.61 eV per formula unit

---

Li9Co7O16
Space group C2 (No. 5), 64 atoms in the conventional cell
Cell: a = 20.348 Å, b = 2.798 Å, c = 9.710 Å, β = 113.85 °
Li ×4 at 0.6252 0.0003 0.4363; neighbours 6 O at 1.97–2.10 Å
Li ×4 at 0.8800 0.9997 0.8247; neighbours 6 O at 2.03–2.19 Å
Li ×4 at 0.6265 0.5001 0.6878; neighbours 6 O at 2.05–2.12 Å
Li ×4 at 0.8758 0.4936 0.0633; neighbours 6 O at 1.96–2.12 Å
Li ×2 at 0.0000 0.5073 0.0000; neighbours 6 O at 2.01–2.05 Å
Co ×4 at 0.9990 0.0042 0.2444; neighbours 6 O at 1.78–1.96 Å
Co ×4 at 0.7506 0.4999 0.6254; neighbours 6 O at 1.91 Å
Co ×4 at 0.7490 0.5000 0.1244; neighbours 6 O at 1.91 Å
Co ×2 at 0.5000 0.0021 0.5000; neighbours 6 O at 1.90 Å
O ×4 at 0.5560 0.9950 0.2240; neighbours 2 Co at 1.86–1.90 Å, 4 Li at 1.97–2.10 Å
O ×4 at 0.8046 0.9998 0.5871; neighbours 3 Co at 1.91 Å, 3 Li at 2.08–2.19 Å
O ×4 at 0.5591 0.4963 0.9501; neighbours 1 Co at 1.78 Å, 5 Li at 1.96–2.05 Å
O ×4 at 0.5544 0.5025 0.4629; neighbours 3 Co at 1.91–1.96 Å, 3 Li at 2.08–2.10 Å
O ×4 at 0.8056 0.5002 0.8382; neighbours 3 Co at 1.91 Å, 3 Li at 2.07–2.11 Å
O ×4 at 0.5542 0.0055 0.7113; neighbours 3 Co at 1.90–1.92 Å, 3 Li at 2.07–2.12 Å
O ×4 at 0.8039 0.0000 0.0890; neighbours 3 Co at 1.91 Å, 3 Li at 2.05–2.12 Å
O ×4 at 0.8041 0.4999 0.3372; neighbours 3 Co at 1.91 Å, 3 Li at 2.07 Å
Volume 252.8 Å³ per formula unit, formation energy -55.53 eV per formula unit

---

Li13Co11O24
Space group P2_1/c (No. 14), 96 atoms in the conventional cell
Cell: a = 7.948 Å, b = 7.946 Å, c = 12.563 Å, β = 108.44 °
Li ×4 at 0.4180 0.2495 0.8340; neighbours 6 O at 2.06 Å
Li ×4 at 0.6738 0.5000 0.8359; neighbours 6 O at 2.06–2.12 Å
Li ×4 at 0.9195 0.7452 0.8392; neighbours 6 O at 2.02–2.14 Å
Li ×4 at 0.8343 0.0024 0.1645; neighbours 6 O at 1.98–2.08 Å
Li ×2 at 0.0000 0.0000 0.0000; neighbours 6 O at 1.97–2.09 Å
Li ×4 at 0.2429 0.7540 0.5006; neighbours 6 O at 2.03–2.12 Å
Li ×2 at 0.5000 0.5000 0.0000; neighbours 6 O at 1.96–2.07 Å
Li ×2 at 0.0000 0.0000 0.5000; neighbours 6 O at 2.02–2.03 Å
Co ×4 at 0.7514 0.7484 0.0002; neighbours 6 O at 1.87–1.93 Å
Co ×4 at 0.1650 0.0006 0.3355; neighbours 6 O at 1.85–1.93 Å
Co ×4 at 0.9176 0.2491 0.3337; neighbours 6 O at 1.88–1.94 Å
Co ×4 at 0.3333 0.4997 0.6667; neighbours 6 O at 1.91 Å
Co ×2 at 0.5000 0.5000 0.5000; neighbours 6 O at 1.91 Å
Co ×4 at 0.4163 0.7496 0.8338; neighbours 6 O at 1.91 Å
O ×4 at 0.8394 0.7403 0.1601; neighbours 3 Co at 1.91 Å, 3 Li at 2.07–2.14 Å
O ×4 at 0.9299 0.0131 0.3299; neighbours 2 Co at 1.85–1.88 Å, 4 Li at 1.98–2.06 Å
O ×4 at 0.0981 0.9910 0.1750; neighbours 3 Co at 1.91–1.93 Å, 3 Li at 2.06–2.10 Å
O ×4 at 0.3401 0.2590 0.6603; neighbours 3 Co at 1.91 Å, 3 Li at 2.06 Å
O ×4 at 0.2639 0.4902 0.5067; neighbours 3 Co at 1.91–1.92 Å, 3 Li at 2.05–2.10 Å
O ×4 at 0.5702 0.4898 0.6602; neighbours 3 Co at 1.91 Å, 3 Li at 2.07–2.10 Å
O ×4 at 0.3263 0.7405 0.6734; neighbours 3 Co at 1.91 Å, 3 Li at 2.06 Å
O ×4 at 0.5972 0.4907 0.1735; neighbours 3 Co at 1.91–1.93 Å, 3 Li at 2.07–2.12 Å
O ×4 at 0.5057 0.7396 0.4936; neighbours 3 Co at 1.91–1.93 Å, 3 Li at 2.06–2.12 Å
O ×4 at 0.8268 0.2614 0.1714; neighbours 3 Co at 1.91–1.94 Å, 3 Li at 2.06 Å
O ×4 at 0.7507 0.9869 0.5095; neighbours 2 Co at 1.85–1.87 Å, 4 Li at 1.96–2.07 Å
O ×4 at 0.0077 0.2468 0.9915; neighbours 2 Co at 1.88 Å, 4 Li at 1.97–2.03 Å
Volume 376.3 Å³ per formula unit, formation energy -84.08 eV per formula unit

---

LiCoO2
Space group P6_3mc (No. 186), 8 atoms in the conventional cell
Cell: a = 2.788 Å, c = 9.449 Å
Li ×2 at 0.3333 0.6667 0.7580; neighbours 6 O at 2.04–2.14 Å
Co ×2 at 0.3333 0.6667 0.5005; neighbours 6 O at 1.91 Å
O ×2 at 0.0000 0.0000 0.3913; neighbours 3 Co at 1.91 Å, 3 Li at 2.04 Å
O ×2 at 0.3333 0.6667 0.1092; neighbours 3 Co at 1.91 Å, 3 Li at 2.14 Å
Volume 31.8 Å³ per formula unit, formation energy -6.98 eV per formula unit

---

Li3Co4O8
Space group R-3m (No. 166), 45 atoms in the conventional cell
Cell: a = 5.623 Å, c = 13.662 Å
Li ×9 at 0.5000 0.0000 0.5000; neighbours 6 O at 2.06 Å
Co ×9 at 0.0000 0.5000 0.0000; neighbours 6 O at 1.91 Å
Co ×3 at 0.6667 0.3333 0.8333; neighbours 6 O at 1.87 Å
O ×6 at 0.6667 0.3333 0.5929; neighbours 3 Co at 1.91 Å, 3 Li at 2.06 Å
O ×18 at 0.8173 0.6346 0.9185; neighbours 3 Co at 1.87–1.91 Å, 2 Li at 2.07 Å
Volume 124.7 Å³ per formula unit, formation energy -24.03 eV per formula unit